# Pb3NO6 polymorphs (calculated, from a machine-learned potential, ±7 meV/atom)

1) P2_1, 169.0 Å³ per formula unit, energy above the lowest 0 meV/atom; a = 8.521 Å, b = 5.630 Å, c = 14.615 Å, β = 105.3 °
   Pb: 4 to 7 O at 2.04–3.03 Å
   N: 3 O at 1.23–1.29 Å
   O: 0 to 4 Pb at 2.04–3.03 Å, 0 to 1 N at 1.23–1.29 Å

2) P1, 170.1 Å³ per formula unit, energy above the lowest 1 meV/atom; a = 5.642 Å, b = 8.554 Å, c = 14.628 Å, α = 105.4 °, β = 90.4 °, γ = 90.4 °
   Pb: 4 to 7 O at 2.04–3.06 Å
   N: 3 O at 1.23–1.29 Å
   O: 0 to 4 Pb at 2.04–3.06 Å, 0 to 1 N at 1.23–1.29 Å


# Pb3Nb2O8 polymorphs (±8 kJ/mol)

1) P2, 200.4 Å³ per formula unit, energy above the lowest 0.0 kJ/mol
   Nb: 6 O at 1.85–2.16 Å
   Pb: 6 O at 2.12–3.04 Å
   O: 1 to 2 Nb at 1.85–2.16 Å, 1 to 3 Pb at 2.12–3.04 Å

2) P-1, 199.7 Å³ per formula unit, energy above the lowest 2.0 kJ/mol
   Nb: 6 O at 1.87–2.12 Å
   Pb: 6 O at 2.12–3.01 Å
   O: 1 to 2 Nb at 1.87–2.12 Å, 1 to 3 Pb at 2.12–3.01 Å


# Pb3Nb4O13 polymorphs (±13 kJ/mol)

1) P1, 293.3 Å³ per formula unit, energy above the lowest 0.0 kJ/mol
   Nb: 6 O at 1.83–2.16 Å
   Pb: 7 to 8 O at 2.19–3.05 Å
   O: 0 to 2 Nb at 1.83–2.16 Å, 0 to 4 Pb at 2.19–3.05 Å
2) R3, 293.4 Å³ per formula unit, energy above the lowest 15.7 kJ/mol
   Nb: 6 O at 1.85–2.13 Å
   Pb: 7 O at 2.17–2.93 Å
   O: 0 to 2 Nb at 1.85–2.13 Å, 1 to 3 Pb at 2.17–2.93 Å


# Pb3O4 polymorphs (±7 meV/atom)

1) Pbam, 114.6 Å³ per formula unit, relative energy 26 meV/atom
   Pb: 6 O at 2.30–2.96 Å
   Pb: 6 O at 2.14–2.21 Å
   O: 4 Pb at 2.21–2.51 Å
   O: 5 Pb at 2.14–2.96 Å
2) P4_2/mbc, 126.3 Å³ per formula unit, relative energy 0 meV/atom
   Pb: 4 O at 2.21–2.76 Å
   Pb: 6 O at 2.13–2.19 Å
   O: 4 Pb at 2.19–2.76 Å
   O: 3 Pb at 2.13–2.21 Å
3) Pbam, 126.0 Å³ per formula unit, relative energy 0 meV/atom
   Pb: 4 O at 2.21–2.68 Å
   Pb: 4 O at 2.21–2.85 Å
   Pb: 6 O at 2.13–2.19 Å
   O: 4 Pb at 2.19–2.68 Å
   O: 4 Pb at 2.19–2.85 Å
   O: 3 Pb at 2.13–2.21 Å